## Crystal structures (calculated, ±0.7 kcal/mol per atom)

### CuTe2O5
Space group P2_1/c (No. 14), 32 atoms in the conventional cell
Cell: a = 6.830 Å, b = 9.293 Å, c = 7.566 Å, β = 109.02 °
Cu ×4 at 0.6587 0.0132 0.2070; neighbours 5 O at 1.94–2.31 Å
Te ×4 at 0.6517 0.6765 0.0586; neighbours 4 O at 1.86–2.37 Å
Te ×4 at 0.8679 0.1995 0.9141; neighbours 3 O at 1.87–1.92 Å
O ×4 at 0.3826 0.1271 0.9924; neighbours 1 Te at 1.86 Å, 2 Cu at 1.94–2.31 Å
O ×4 at 0.6793 0.1526 0.4077; neighbours 2 Te at 1.87–2.37 Å, 1 Cu at 1.97 Å
O ×4 at 0.5010 0.8941 0.3235; neighbours 1 Te at 1.86 Å, 1 Cu at 1.94 Å
O ×4 at 0.1319 0.8706 0.8526; neighbours 1 Te at 1.88 Å, 1 Cu at 1.96 Å
O ×4 at 0.8968 0.8192 0.4652; neighbours 2 Te at 1.92–2.02 Å
Volume 113.5 Å³ per formula unit, formation energy -198 kcal/mol

### Cu3TeO6
Space group Ia-3 (No. 206), 80 atoms in the conventional cell
Cell: a = 9.504 Å
Cu ×24 at 0.5000 0.7500 0.9686; neighbours 6 O at 1.94–2.38 Å
Te ×8 at 0.7500 0.2500 0.2500; neighbours 6 O at 1.92 Å
O ×48 at 0.6746 0.3973 0.1338; neighbours 1 Te at 1.92 Å, 3 Cu at 1.94–2.38 Å
Volume 107.3 Å³ per formula unit, formation energy -226 kcal/mol
Same arrangement of atoms: TbBi3O6